## Polymorphs of Sr2TbSnO6 (calculated, machine-learned potential, ±1.5 kcal/mol)

1) Pn-3, 139.2 Å³ per formula unit, energy above the lowest 0.0 kcal/mol
   Sr: 12 O at 2.91 Å
   Sr: 12 O at 2.55–3.27 Å
   Tb: 6 O at 2.13 Å
   Sn: 6 O at 2.05 Å
   O: 1 Sn at 2.05 Å, 1 Tb at 2.13 Å, 4 Sr at 2.55–3.27 Å
2) Fm-3m, 141.3 Å³ per formula unit, energy above the lowest 7.2 kcal/mol
   Sr: 12 O at 2.92 Å
   Tb: 6 O at 2.11 Å
   Sn: 6 O at 2.03 Å
   O: 1 Sn at 2.03 Å, 1 Tb at 2.11 Å, 4 Sr at 2.92 Å

---

## Polymorphs of Tb2Ni2Sn (±0.8 kcal/mol)

a) Immm, 98.9 Å³ per formula unit, relative energy 0.0 kcal/mol; a = 4.259 Å, b = 5.574 Å, c = 8.328 Å
   Tb (0.500, 0.500, 0.203): 6 Ni at 2.94–2.97 Å, 4 Sn at 3.26 Å, 7 Tb at 3.38–4.26 Å
   Ni (0.000, 0.716, 0.000): 1 Ni at 2.40 Å, 2 Sn at 2.65 Å, 6 Tb at 2.94–2.97 Å
   Sn (0.500, 0.000, 0.000): 4 Ni at 2.65 Å, 8 Tb at 3.26 Å

b) P4/mbm, 98.0 Å³ per formula unit, relative energy 0.3 kcal/mol; a = 7.303 Å, c = 3.676 Å
   Tb (0.176, 0.676, 0.500): 6 Ni at 2.79–2.87 Å, 4 Sn at 3.26 Å, 7 Tb at 3.63–3.81 Å
   Ni (0.379, 0.879, 0.000): 1 Ni at 2.49 Å, 6 Tb at 2.79–2.87 Å, 2 Sn at 2.91 Å
   Sn (0.500, 0.500, 0.000): 4 Ni at 2.91 Å, 8 Tb at 3.26 Å

---

## SrTb2T4, T = O, S and Se, space group Pnma (No. 62) (±0.7 kcal/mol per atom)

compound,a (Å),b (Å),c (Å),volume per formula unit (Å³),T–Tb distance (Å),formation energy from the elements (kcal/mol)
SrTb2O4,10.025,3.435,11.934,102.7,2.22,-588
SrTb2S4,11.863,3.991,14.314,169.4,2.68,-393
SrTb2Se4,12.465,4.132,14.916,192.1,2.80,-361

---

## Sr2TbGO6, G = Ti, Zr and Hf, space group Fm-3m (No. 225)

- Sr2TbTiO6: a 8.116 Å, volume per formula unit 133.7 Å³, G–O distance 1.94 Å, formation energy -773 kcal/mol
- Sr2TbZrO6: a 8.365 Å, volume per formula unit 146.3 Å³, G–O distance 2.07 Å, formation energy -789 kcal/mol
- Sr2TbHfO6: a 8.345 Å, volume per formula unit 145.3 Å³, G–O distance 2.06 Å, formation energy -797 kcal/mol

---

## Polymorphs of Tb3TaO7 (±7 meV/atom)

1) Cmcm, 144.2 Å³ per formula unit, energy above the lowest 14 meV/atom
   Tb: 7 O at 2.21–2.60 Å
   Tb: 8 O at 2.34–2.63 Å
   Ta: 6 O at 1.96–1.97 Å
   O: 4 Tb at 2.21–2.34 Å
   O: 1 Ta at 1.97 Å, 3 Tb at 2.31–2.63 Å
   O: 2 Ta at 1.96 Å, 2 Tb at 2.60 Å
2) C222_1, 146.5 Å³ per formula unit, energy above the lowest 0 meV/atom
   Tb: 7 O at 2.21–2.48 Å
   Tb: 8 O at 2.32–2.85 Å
   Ta: 6 O at 1.94–2.01 Å
   O: 2 Ta at 1.99 Å, 2 Tb at 2.48 Å
   O: 4 Tb at 2.21–2.37 Å
   O: 1 Ta at 1.94 Å, 3 Tb at 2.28–2.85 Å
   O: 4 Tb at 2.27–2.32 Å
   O: 1 Ta at 2.01 Å, 3 Tb at 2.28–2.43 Å

---

## Polymorphs of Ba2TbTaO6 (±1.5 kcal/mol)

A) Fm-3m, 151.1 Å³ per formula unit, energy above the lowest 0.9 kcal/mol; a = 8.456 Å
   Ba (0.750, 0.750, 0.250): 12 O at 2.99 Å
   Tb (0.500, 0.500, 0.500): 6 O at 2.24 Å
   Ta (0.000, 0.500, 0.500): 6 O at 1.99 Å
   O (0.235, 0.000, 0.000): 1 Ta at 1.99 Å, 1 Tb at 2.24 Å, 4 Ba at 2.99 Å
B) I4/m, 150.4 Å³ per formula unit, energy above the lowest 0.0 kcal/mol; a = 5.952 Å, c = 8.491 Å
   Ba (0.500, 0.000, 0.250): 12 O at 2.81–3.19 Å
   Tb (0.500, 0.500, 0.000): 6 O at 2.25 Å
   Ta (0.500, 0.500, 0.500): 6 O at 1.99 Å
   O (0.798, 0.266, 0.000): 1 Ta at 1.99 Å, 1 Tb at 2.25 Å, 4 Ba at 2.81–3.19 Å
   O (0.500, 0.500, 0.265): 1 Ta at 1.99 Å, 1 Tb at 2.25 Å, 4 Ba at 2.98 Å

---

## Polymorphs of TbTaO4 (±4 kJ/mol)

1) P2_1/c, 74.4 Å³ per formula unit, relative energy 13.5 kJ/mol; a = 7.479 Å, b = 5.324 Å, c = 7.550 Å, β = 98.4 °
   Tb (0.647, 0.277, 0.892): 8 O at 2.24–2.77 Å
   Ta (0.836, 0.771, 0.687): 6 O at 1.90–2.05 Å
   O (0.933, 0.098, 0.810): 2 Ta at 1.95–2.05 Å, 1 Tb at 2.51 Å
   O (0.833, 0.631, 0.937): 2 Ta at 1.95–2.04 Å, 1 Tb at 2.34 Å
   O (0.671, 0.503, 0.622): 1 Ta at 1.90 Å, 3 Tb at 2.27–2.77 Å
   O (0.612, 0.991, 0.668): 1 Ta at 2.03 Å, 3 Tb at 2.24–2.47 Å

2) P2/c, 73.8 Å³ per formula unit, relative energy 0.0 kJ/mol; a = 5.125 Å, b = 5.453 Å, c = 5.318 Å, β = 96.7 °
   Tb (0.000, 0.235, 0.250): 8 O at 2.30–2.52 Å
   Ta (0.500, 0.307, 0.750): 6 O at 1.86–2.20 Å
   O (0.731, 0.438, 0.508): 2 Ta at 1.98–2.20 Å, 2 Tb at 2.33–2.52 Å
   O (0.252, 0.916, 0.102): 1 Ta at 1.86 Å, 2 Tb at 2.30–2.36 Å

3) C2/c, 73.7 Å³ per formula unit, relative energy 3.5 kJ/mol; a = 6.977 Å, b = 10.959 Å, c = 5.051 Å, β = 130.2 °
   Tb (0.000, 0.368, 0.250): 8 O at 2.30–2.46 Å
   Ta (0.500, 0.600, 0.750): 6 O at 1.86–2.30 Å
   O (0.260, 0.469, 0.787): 2 Ta at 1.95–2.30 Å, 2 Tb at 2.35–2.46 Å
   O (0.655, 0.710, 0.660): 1 Ta at 1.86 Å, 2 Tb at 2.30–2.36 Å

---

## Lowest-energy products of mixtures of solids, 0 K

Tb2Te3 + TiTe2: no products of lower energy found

SnF4 + UF6: no products of lower energy found

Zn3N2 + LaN: no products of lower energy found

---

## Polymorphs of Tb2Te3 (±3 kJ/mol)

1) P-4m2, 154.5 Å³ per formula unit, energy above the lowest 4.9 kJ/mol; a = 4.213 Å, c = 8.707 Å
   Tb (0.500, 0.000, 0.761): 7 Te at 3.10–3.22 Å, 4 Tb at 4.21 Å
   Te (0.500, 0.000, 0.131): 5 Tb at 3.12–3.22 Å
   Te (0.000, 0.000, 0.500): 4 Tb at 3.10 Å
2) Fddd, 171.0 Å³ per formula unit, energy above the lowest 0.0 kJ/mol; a = 8.648 Å, b = 12.211 Å, c = 25.913 Å; origin choice 2
   Tb (0.625, 0.625, 0.708): 6 Te at 3.06 Å, 8 Tb at 4.31–4.33 Å
   Tb (0.125, 0.125, 0.375): 6 Te at 3.05 Å, 7 Tb at 4.31–4.33 Å
   Te (0.379, 0.125, 0.625): 4 Tb at 3.05–3.07 Å
   Te (0.375, 0.124, 0.292): 4 Tb at 3.05–3.07 Å

---

## Crystal structures (±0.03 eV per atom)

BaTb2Te4
Space group Pnma (No. 62), 28 atoms in the conventional cell
Cell: a = 13.628 Å, b = 4.442 Å, c = 16.150 Å
Ba ×4; neighbours 8 Te at 3.51–3.70 Å, 7 Tb at 4.33–5.04 Å, 2 Ba at 4.44 Å
Tb ×4; neighbours 6 Te at 3.04–3.10 Å, 4 Tb at 4.42–4.44 Å, 5 Ba at 4.80–5.04 Å
Tb ×4; neighbours 6 Te at 3.04–3.10 Å, 2 Ba at 4.33–4.49 Å, 4 Tb at 4.44–4.48 Å
Te ×4; neighbours 3 Tb at 3.04–3.06 Å, 2 Ba at 3.69 Å
Te ×4; neighbours 3 Tb at 3.06 Å, 2 Ba at 3.51 Å
Te ×4; neighbours 3 Tb at 3.10 Å, 2 Ba at 3.53 Å
Te ×4; neighbours 3 Tb at 3.04–3.08 Å, 2 Ba at 3.54 Å
Volume 244.4 Å³ per formula unit, formation energy -12.66 eV per formula unit

Al2S3
Space group P1 (No. 1), 30 atoms in the conventional cell
Cell: a = 6.179 Å, b = 8.139 Å, c = 17.477 Å, α = 79.17 °, β = 85.39 °, γ = 68.10 °
Al ×1; neighbours 3 S at 2.26–2.34 Å
Al ×1; neighbours 3 S at 2.12–2.30 Å
Al ×1; neighbours 3 S at 2.30–2.39 Å
Al ×1; neighbours 4 S at 2.15–2.34 Å
Al ×1; neighbours 3 S at 2.23–2.36 Å
Al ×1; neighbours 4 S at 2.25–2.29 Å
Al ×1; neighbours 4 S at 2.18–2.35 Å
Al ×1; neighbours 3 S at 2.22–2.30 Å
Al ×1; neighbours 2 S at 2.15–2.30 Å
Al ×1; neighbours 4 S at 2.20–2.36 Å
Al ×1; neighbours 4 S at 2.16–2.32 Å
Al ×1; neighbours 3 S at 2.31–2.38 Å
S ×1; neighbours 1 S at 2.11 Å, 1 Al at 2.25 Å
S ×1; neighbours 2 Al at 2.12–2.22 Å
S ×1; neighbours 3 Al at 2.29–2.39 Å
S ×1; neighbours 2 Al at 2.15–2.20 Å
S ×1; neighbours 3 Al at 2.27–2.32 Å
S ×1; neighbours 1 S at 2.11 Å, 2 Al at 2.35 Å
S ×1; neighbours 2 Al at 2.15–2.22 Å
S ×1; neighbours 2 Al at 2.18–2.23 Å
S ×1; neighbours 3 Al at 2.25–2.30 Å
S ×1; neighbours 3 Al at 2.28–2.30 Å
S ×1; neighbours 3 Al at 2.30–2.36 Å
S ×1; neighbours 1 S at 2.11 Å, 1 Al at 2.23 Å
S ×1; neighbours 2 Al at 2.13–2.21 Å
S ×1; neighbours 1 S at 2.13 Å, 2 Al at 2.30–2.38 Å
S ×1; neighbours 3 Al at 2.26–2.37 Å
S ×1; neighbours 3 Al at 2.28–2.34 Å
S ×1; neighbours 1 S at 2.11 Å, 1 Al at 2.16 Å
S ×1; neighbours 1 S at 2.13 Å, 2 Al at 2.31–2.36 Å
Volume 133.5 Å³ per formula unit, formation energy -4.23 eV per formula unit